Crystal structures (computed, machine-learned potential, ±5 kJ/mol per atom)

### FeZnSb2
Space group P-3m1 (No. 164), 4 atoms in the conventional cell
Cell: a = 4.175 Å, c = 5.129 Å
Zn ×1; neighbours 2 Fe at 2.56 Å, 6 Sb at 2.84 Å
Fe ×1; neighbours 2 Zn at 2.56 Å, 6 Sb at 2.63 Å
Sb ×2; neighbours 3 Fe at 2.63 Å, 3 Zn at 2.84 Å, 3 Sb at 3.21 Å
Volume 77.4 Å³ per formula unit, formation energy 2 kJ/mol

### ZrFeSb
Space group F-43m (No. 216), 12 atoms in the conventional cell
Cell: a = 6.128 Å
Zr ×4; neighbours 4 Fe at 2.65 Å, 6 Sb at 3.06 Å, 12 Zr at 4.33 Å
Fe ×4; neighbours 4 Zr at 2.65 Å, 4 Sb at 2.65 Å
Sb ×4; neighbours 4 Fe at 2.65 Å, 6 Zr at 3.06 Å
Volume 57.5 Å³ per formula unit, formation energy -141 kJ/mol